# Mixtures of solids and their lowest-energy products at 0 K (calculated)

3 ReS2 + 4 Pr → 3 Re + 2 Pr2S3   -432 ± 10 kcal/mol
Tl2O3 + 2 MnO2 → Tl2Mn2O7   -8 ± 4 kcal/mol
3 Np2Se5 + 5 U → 2 Np3Se4 + 2 U2Se3 + USe   -345 ± 20 kcal/mol
SnI2 + 2 Tl → Sn + 2 TlI   -23 ± 2 kcal/mol


6 TiSe2 + 8 Tm -> 3 Ti2Se + Tm2Se3 + 6 TmSe   -492 ± 20 kcal/mol
AcCl3 + Ce: no products of lower energy found
CaI2 + Al: no products of lower energy found
GaI3 + NdI3: no products of lower energy found
CuF2 + DyF3: no products of lower energy found
Y2Se3 + Np2Se5: no products of lower energy found
3 TmCl3 + La -> LaCl3 + 3 TmCl2   -58 ± 6 kcal/mol
Cs2Se + Sm -> 2 Cs + SmSe   -15 ± 4 kcal/mol


5 DyI3 + 12 Er = 5 Dy + 3 Er4I5   -5 ± 15 kcal/mol
WS2 + Np2S5: no products of lower energy found
SmF3 + Cr: no products of lower energy found
LaCl3 + Tl: no products of lower energy found


MoO3 + Rh: no products of lower energy found
2 EuBr3 + Ho -> 2 EuBr2 + HoBr2   -468 ± 17 kJ/mol
DyN + SmN: no products of lower energy found
MnF2 + LaF3: no products of lower energy found
3 AsF5 + 5 Bi -> 3 As + 5 BiF3   -744 ± 40 kJ/mol
CF4 + UF6: no products of lower energy found


Pm2S3 + Ho → HoS + 2 PmS
Formation energies (kcal/mol): Pm2S3 -272.2; Ho 0.0; HoS -104.8; PmS -110.5.
ΔE = 1×(-104.8) + 2×(-110.5) − 1×(-272.2) − 1×(0.0) ≈ -54 ± 5 kcal/mol

3 CdI2 + 2 Er → 3 Cd + 2 ErI3
Formation energies (kcal/mol): CdI2 -49.12; Er 0.00; Cd 0.00; ErI3 -138.90.
ΔE = 3×(0.00) + 2×(-138.90) − 3×(-49.12) − 2×(0.00) ≈ -130 ± 5 kcal/mol

FeF3 + ErF3: no products of lower energy found

MoSe2 + EuSe: no products of lower energy found

3 Hg2F2 + 2 Fe → 6 Hg + 2 FeF3
Formation energies (kcal/mol): Hg2F2 -116.7; Fe 0.0; Hg 0.0; FeF3 -238.2.
ΔE = 6×(0.0) + 2×(-238.2) − 3×(-116.7) − 2×(0.0) ≈ -126 ± 6 kcal/mol

SbBr3 + LuBr3: no products of lower energy found

TmN + Zr3N4: no products of lower energy found

As2Te3 + Lu2Te3: no products of lower energy found


HCl + NaCl: no products of lower energy found
CeN + Mg3N2: no products of lower energy found
HgI2 + TiI4: no products of lower energy found
3 Rb2S + 2 Pr = 5 Rb + PrS + RbPrS2   −53 ± 9 kcal/mol
9 MnO + 14 Na = 7 Mn + Na14Mn2O9   −51 ± 15 kcal/mol
2 SbF3 + 3 Pb = 2 Sb + 3 PbF2   −36 ± 5 kcal/mol
Lu2S3 + 2 Y = Lu + LuS + 2 YS   −38 ± 6 kcal/mol
HoN + BN: no products of lower energy found